Crystal structures (computed, ±0.7 kcal/mol per atom)

N3S3Cl3O
Space group P2_1/c (No. 14), 80 atoms in the conventional cell
Cell: a = 10.430 Å, b = 11.094 Å, c = 12.777 Å, β = 98.15 °
S ×4 at 0.8360 0.4735 0.2213; neighbours 2 N at 1.60 Å, 1 Cl at 2.11 Å
S ×4 at 0.8313 0.7280 0.2316; neighbours 2 N at 1.59 Å, 1 Cl at 2.11 Å
S ×4 at 0.8374 0.5307 0.5222; neighbours 2 N at 1.60 Å, 1 Cl at 2.09 Å
S ×4 at 0.8395 0.2757 0.5105; neighbours 2 N at 1.60 Å, 1 Cl at 2.09 Å
S ×4 at 0.8192 0.6098 0.0378; neighbours 1 O at 1.42 Å, 2 N at 1.56 Å, 1 Cl at 2.02 Å
S ×4 at 0.8176 0.3923 0.7005; neighbours 1 O at 1.42 Å, 2 N at 1.56 Å, 1 Cl at 2.01 Å
N ×4 at 0.8520 0.4892 0.0991; neighbours 2 S at 1.56–1.60 Å
N ×4 at 0.8537 0.5982 0.2842; neighbours 2 S at 1.59 Å
N ×4 at 0.8446 0.7252 0.1080; neighbours 2 S at 1.56–1.60 Å
N ×4 at 0.8628 0.4067 0.4648; neighbours 2 S at 1.60 Å
N ×4 at 0.8492 0.2777 0.6374; neighbours 2 S at 1.57–1.61 Å
N ×4 at 0.8519 0.5138 0.6488; neighbours 2 S at 1.56–1.61 Å
Cl ×4 at 0.6266 0.6037 0.9884; neighbours 1 S at 2.02 Å
Cl ×4 at 0.6372 0.4342 0.2181; neighbours 1 S at 2.11 Å
Cl ×4 at 0.6325 0.7622 0.2318; neighbours 1 S at 2.11 Å
Cl ×4 at 0.6404 0.5649 0.4783; neighbours 1 S at 2.09 Å
Cl ×4 at 0.6430 0.2424 0.4598; neighbours 1 S at 2.09 Å
Cl ×4 at 0.6245 0.3945 0.7006; neighbours 1 S at 2.01 Å
O ×4 at 0.8797 0.6191 0.9457; neighbours 1 S at 1.42 Å
O ×4 at 0.8745 0.3840 0.8077; neighbours 1 S at 1.42 Å
Volume 182.9 Å³ per formula unit, formation energy 29 kcal/mol

---

N2S5ClO6
Space group P-1 (No. 2), 28 atoms in the conventional cell
Cell: a = 6.554 Å, b = 7.565 Å, c = 10.447 Å, α = 90.55 °, β = 99.56 °, γ = 114.56 °
S ×2 at 0.5651 0.8376 0.2221; neighbours 4 O at 1.43–1.72 Å
S ×2 at 0.0107 0.2407 0.9737; neighbours 1 N at 1.61 Å, 1 S at 2.14 Å
S ×2 at 0.9802 0.6948 0.7663; neighbours 2 N at 1.56 Å
S ×2 at 0.7843 0.6333 0.3816; neighbours 3 O at 1.41–1.56 Å, 1 Cl at 2.00 Å
S ×2 at 0.7354 0.8201 0.9025; neighbours 1 N at 1.61 Å, 1 S at 2.14 Å
N ×2 at 0.0865 0.6932 0.9116; neighbours 2 S at 1.56–1.61 Å
N ×2 at 0.2165 0.2387 0.2344; neighbours 2 S at 1.57–1.61 Å
Cl ×2 at 0.8930 0.1668 0.6011; neighbours 1 S at 2.00 Å
O ×2 at 0.7330 0.5131 0.2650; neighbours 1 S at 1.42 Å
O ×2 at 0.6508 0.7629 0.3684; neighbours 2 S at 1.56–1.72 Å
O ×2 at 0.7611 0.5527 0.5029; neighbours 1 S at 1.41 Å
O ×2 at 0.5360 0.0015 0.2695; neighbours 1 S at 1.43 Å
O ×2 at 0.6361 0.3295 0.8362; neighbours 1 S at 1.43 Å
O ×2 at 0.7581 0.8859 0.1576; neighbours 1 S at 1.45 Å
Volume 231.4 Å³ per formula unit, formation energy -190 kcal/mol

---

NSClO
Space group Pnma (No. 62), 48 atoms in the conventional cell
Cell: a = 7.415 Å, b = 11.279 Å, c = 9.924 Å
S ×4 at 0.3894 0.7500 0.5210; neighbours 1 O at 1.41 Å, 2 N at 1.56 Å, 1 Cl at 2.00 Å
S ×8 at 0.8718 0.3713 0.8621; neighbours 1 O at 1.41 Å, 2 N at 1.57 Å, 1 Cl at 2.00 Å
N ×8 at 0.5491 0.3659 0.5525; neighbours 2 S at 1.56 Å
N ×4 at 0.6745 0.7500 0.2924; neighbours 2 S at 1.57 Å
Cl ×8 at 0.6719 0.4028 0.9920; neighbours 1 S at 2.00 Å
Cl ×4 at 0.9852 0.2500 0.1992; neighbours 1 S at 2.00 Å
O ×4 at 0.7018 0.7500 0.9537; neighbours 1 S at 1.41 Å
O ×8 at 0.6250 0.9656 0.2687; neighbours 1 S at 1.41 Å
Volume 69.2 Å³ per formula unit, formation energy -14 kcal/mol

Crystal structures (±3 kJ/mol per atom)

### NSClO
Space group P2_1/c (No. 14), 48 atoms in the conventional cell
Cell: a = 5.625 Å, b = 11.210 Å, c = 13.874 Å, β = 108.10 °
S ×4 at 0.7885 0.5246 0.6430; neighbours 1 O at 1.41 Å, 2 N at 1.57 Å, 1 Cl at 1.99 Å
S ×4 at 0.0448 0.8987 0.6787; neighbours 1 O at 1.41 Å, 2 N at 1.57 Å, 1 Cl at 2.00 Å
S ×4 at 0.2470 0.7824 0.8586; neighbours 1 O at 1.41 Å, 2 N at 1.56 Å, 1 Cl at 2.00 Å
N ×4 at 0.0171 0.0041 0.7489; neighbours 2 S at 1.57 Å
N ×4 at 0.6469 0.4066 0.5969; neighbours 2 S at 1.56 Å
N ×4 at 0.1472 0.7184 0.2397; neighbours 2 S at 1.57 Å
Cl ×4 at 0.0539 0.2484 0.0970; neighbours 1 S at 2.00 Å
Cl ×4 at 0.5123 0.6229 0.6625; neighbours 1 S at 1.99 Å
Cl ×4 at 0.6878 0.0569 0.3813; neighbours 1 S at 2.00 Å
O ×4 at 0.4196 0.6896 0.8979; neighbours 1 S at 1.41 Å
O ×4 at 0.1027 0.0878 0.9205; neighbours 1 S at 1.41 Å
O ×4 at 0.1779 0.3814 0.9023; neighbours 1 S at 1.41 Å
Volume 69.3 Å³ per formula unit, formation energy -53 kJ/mol

### N3S3ClO2
Space group C2/c (No. 15), 72 atoms in the conventional cell
Cell: a = 16.892 Å, b = 6.691 Å, c = 11.864 Å, β = 114.55 °
S ×8 at 0.4027 0.3071 0.7869; neighbours 2 N at 1.54 Å
S ×8 at 0.3254 0.8426 0.4382; neighbours 2 N at 1.56–1.67 Å, 1 Cl at 2.09 Å
S ×8 at 0.3430 0.4310 0.4185; neighbours 2 O at 1.42 Å, 2 N at 1.62–1.66 Å
N ×8 at 0.8866 0.6316 0.8593; neighbours 2 S at 1.54–1.67 Å
N ×8 at 0.2874 0.6265 0.4214; neighbours 2 S at 1.56–1.62 Å
N ×8 at 0.3792 0.4795 0.3111; neighbours 2 S at 1.54–1.66 Å
Cl ×8 at 0.4279 0.8761 0.6131; neighbours 1 S at 2.09 Å
O ×8 at 0.7172 0.7293 0.6278; neighbours 1 S at 1.42 Å
O ×8 at 0.5825 0.4051 0.9670; neighbours 1 S at 1.43 Å
Volume 152.5 Å³ per formula unit, formation energy 17 kJ/mol

### SnN2Cl4O
Space group P1 (No. 1), 32 atoms in the conventional cell
Cell: a = 7.348 Å, b = 9.193 Å, c = 10.689 Å, α = 86.01 °, β = 86.25 °, γ = 85.63 °
Sn ×1 at 0.2659 0.5000 0.4998; neighbours 6 Cl at 2.31–2.53 Å
Sn ×1 at 0.7659 0.5001 0.5001; neighbours 6 Cl at 2.30–2.53 Å
Sn ×1 at 0.7652 0.9996 0.9994; neighbours 6 Cl at 2.31–2.53 Å
Sn ×1 at 0.2653 0.9994 0.9999; neighbours 6 Cl at 2.31–2.53 Å
N ×1 at 0.5271 0.9990 0.5013; neighbours 1 N at 1.13 Å, 1 O at 1.19 Å
N ×1 at 0.0026 0.0017 0.4978; neighbours 1 N at 1.13 Å, 1 O at 1.19 Å
N ×1 at 0.7525 0.5016 0.0013; neighbours 1 N at 1.13 Å, 1 O at 1.19 Å
N ×1 at 0.2706 0.4993 0.0008; neighbours 1 N at 1.13 Å, 1 O at 1.19 Å
N ×1 at 0.0712 0.9660 0.5873; neighbours 1 N at 1.13 Å
N ×1 at 0.4594 0.0339 0.4114; neighbours 1 N at 1.13 Å
N ×1 at 0.2069 0.4667 0.9148; neighbours 1 N at 1.13 Å
N ×1 at 0.8169 0.5339 0.0871; neighbours 1 N at 1.13 Å
Cl ×1 at 0.2571 0.7190 0.3806; neighbours 1 Sn at 2.31 Å
Cl ×1 at 0.7725 0.2812 0.6191; neighbours 1 Sn at 2.30 Å
Cl ×1 at 0.7348 0.1718 0.1478; neighbours 1 Sn at 2.31 Å
Cl ×1 at 0.2966 0.8272 0.8516; neighbours 1 Sn at 2.31 Å
Cl ×1 at 0.9946 0.5925 0.6372; neighbours 2 Sn at 2.53 Å
Cl ×1 at 0.5380 0.4076 0.3626; neighbours 2 Sn at 2.53 Å
Cl ×1 at 0.5126 0.1382 0.8809; neighbours 2 Sn at 2.52 Å
Cl ×1 at 0.0176 0.8604 0.1182; neighbours 2 Sn at 2.52 Å
Cl ×1 at 0.4934 0.5938 0.6365; neighbours 2 Sn at 2.53 Å
Cl ×1 at 0.0375 0.4062 0.3635; neighbours 2 Sn at 2.53 Å
Cl ×1 at 0.0127 0.1383 0.8808; neighbours 2 Sn at 2.52 Å
Cl ×1 at 0.5180 0.8609 0.1187; neighbours 2 Sn at 2.52 Å
Cl ×1 at 0.2750 0.2804 0.6182; neighbours 1 Sn at 2.31 Å
Cl ×1 at 0.7589 0.7198 0.3821; neighbours 1 Sn at 2.30 Å
Cl ×1 at 0.7954 0.8270 0.8512; neighbours 1 Sn at 2.31 Å
Cl ×1 at 0.2342 0.1718 0.1481; neighbours 1 Sn at 2.31 Å
O ×1 at 0.5981 0.9622 0.5960; neighbours 1 N at 1.19 Å
O ×1 at 0.9307 0.0393 0.4036; neighbours 1 N at 1.19 Å
O ×1 at 0.6848 0.4675 0.9110; neighbours 1 N at 1.19 Å
O ×1 at 0.3376 0.5337 0.0912; neighbours 1 N at 1.19 Å
Volume 179.2 Å³ per formula unit, formation energy -461 kJ/mol

### VN2Cl6O2
Space group P2_1/c (No. 14), 22 atoms in the conventional cell
Cell: a = 6.525 Å, b = 6.587 Å, c = 11.920 Å, β = 121.24 °
V ×2 at 0.5000 0.0000 0.0000; neighbours 6 Cl at 2.24–2.34 Å
N ×4 at 0.3654 0.4769 0.8071; neighbours 1 O at 1.08 Å
Cl ×4 at 0.6927 0.9808 0.2289; neighbours 1 V at 2.34 Å
Cl ×4 at 0.1941 0.6826 0.4812; neighbours 1 V at 2.24 Å
Cl ×4 at 0.3060 0.2002 0.4979; neighbours 1 V at 2.34 Å
O ×4 at 0.7931 0.0641 0.7575; neighbours 1 N at 1.08 Å
Volume 219.0 Å³ per formula unit, formation energy -628 kJ/mol